# Relaxed crystal structures (computed, machine-learned potential, ±0.05 eV/atom)

Gd3Cu4Ge4
Space group Immm (No. 71), 22 atoms in the conventional cell
Cell: a = 4.209 Å, b = 6.628 Å, c = 13.935 Å
Gd ×4 at 0.5000 0.0000 0.1311; neighbours 8 Ge at 2.99–3.52 Å, 6 Cu at 2.99–3.06 Å, 5 Gd at 3.65–4.21 Å
Gd ×2 at 0.0000 0.0000 0.5000; neighbours 6 Ge at 2.94–3.02 Å, 8 Cu at 3.39 Å, 6 Gd at 3.78–4.21 Å
Cu ×8 at 0.5000 0.8113 0.3318; neighbours 4 Ge at 2.48–2.61 Å, 3 Cu at 2.50–3.21 Å, 5 Gd at 2.99–3.39 Å
Ge ×4 at 0.0000 0.8101 0.0000; neighbours 2 Cu at 2.48 Å, 1 Ge at 2.52 Å, 6 Gd at 2.94–3.06 Å
Ge ×4 at 0.0000 0.0000 0.2834; neighbours 6 Cu at 2.54–2.61 Å, 5 Gd at 2.99–3.52 Å
Volume 194.4 Å³ per formula unit, formation energy -0.711 eV/atom

---

CuGd2Ge2O8
Space group Cm (No. 8), 52 atoms in the conventional cell
Cell: a = 9.539 Å, b = 15.115 Å, c = 5.095 Å, β = 121.80 °
Gd ×4 at 0.5816 0.1193 0.8204; neighbours 8 O at 2.25–2.74 Å
Gd ×4 at 0.5777 0.3798 0.3230; neighbours 8 O at 2.29–2.70 Å
Cu ×4 at 0.8698 0.2073 0.6219; neighbours 5 O at 1.88–2.42 Å
Ge ×2 at 0.3355 0.5000 0.6148; neighbours 4 O at 1.76 Å
Ge ×4 at 0.8224 0.2896 0.0809; neighbours 5 O at 1.76–1.95 Å
Ge ×2 at 0.8332 0.5000 0.0315; neighbours 4 O at 1.75–1.78 Å
O ×4 at 0.6402 0.2661 0.0747; neighbours 1 Ge at 1.76 Å, 2 Gd at 2.39–2.48 Å, 1 Cu at 2.42 Å
O ×4 at 0.8402 0.0937 0.4118; neighbours 1 Ge at 1.77 Å, 1 Cu at 1.96 Å, 2 Gd at 2.57–2.74 Å
O ×2 at 0.5061 0.0000 0.9963; neighbours 1 Ge at 1.75 Å, 2 Gd at 2.29 Å
O ×4 at 0.9935 0.2592 0.4484; neighbours 1 Ge at 1.78 Å, 1 Cu at 1.97 Å, 2 Gd at 2.45 Å
O ×4 at 0.8332 0.4074 0.2467; neighbours 2 Ge at 1.78–1.95 Å, 2 Gd at 2.65–2.70 Å
O ×2 at 0.6634 0.0000 0.6561; neighbours 1 Ge at 1.76 Å, 2 Gd at 2.29 Å
O ×2 at 0.1639 0.0000 0.6528; neighbours 1 Ge at 1.75 Å, 2 Gd at 2.31 Å
O ×4 at 0.8317 0.3302 0.7622; neighbours 1 Ge at 1.78 Å, 1 Cu at 2.09 Å, 2 Gd at 2.37–2.39 Å
O ×2 at 0.5017 0.5000 0.0019; neighbours 1 Ge at 1.76 Å, 2 Gd at 2.29 Å
O ×4 at 0.8256 0.1734 0.9256; neighbours 1 Cu at 1.88 Å, 1 Ge at 1.93 Å, 2 Gd at 2.25–2.32 Å
Volume 156.1 Å³ per formula unit, formation energy -2.627 eV/atom

---

CuGd3GeS7
Space group P6_3 (No. 173), 24 atoms in the conventional cell
Cell: a = 9.917 Å, c = 5.700 Å
Gd ×6 at 0.1288 0.7720 0.7464; neighbours 8 S at 2.77–3.08 Å
Cu ×2 at 0.0000 0.0000 0.2096; neighbours 3 S at 2.25 Å
Ge ×2 at 0.3333 0.6667 0.3301; neighbours 4 S at 2.17–2.22 Å
S ×6 at 0.2586 0.0945 0.7267; neighbours 1 Cu at 2.25 Å, 4 Gd at 2.77–3.08 Å
S ×6 at 0.8999 0.4812 0.9875; neighbours 1 Ge at 2.22 Å, 3 Gd at 2.80–2.97 Å
S ×2 at 0.6667 0.3333 0.4495; neighbours 1 Ge at 2.17 Å, 3 Gd at 2.94 Å
Volume 242.7 Å³ per formula unit, formation energy -1.709 eV/atom
Same arrangement of atoms: CuDy3GeSe7, CuSm3GeSe7, AgCe3GeS7, CuNd3SnS7

---

CuGd3GeSe7
Space group P6_3 (No. 173), 24 atoms in the conventional cell
Cell: a = 10.333 Å, c = 5.972 Å
Gd ×6 at 0.8689 0.6442 0.2484; neighbours 8 Se at 2.88–3.22 Å
Cu ×2 at 0.0000 0.0000 0.2116; neighbours 3 Se at 2.37 Å
Ge ×2 at 0.6667 0.3333 0.8333; neighbours 4 Se at 2.31–2.36 Å
Se ×6 at 0.1637 0.9023 0.2282; neighbours 1 Cu at 2.37 Å, 4 Gd at 2.88–3.22 Å
Se ×6 at 0.0953 0.5783 0.4947; neighbours 1 Ge at 2.36 Å, 3 Gd at 2.93–3.11 Å
Se ×2 at 0.3333 0.6667 0.9466; neighbours 1 Ge at 2.31 Å, 3 Gd at 3.06 Å
Volume 276.1 Å³ per formula unit, formation energy -1.511 eV/atom
Same arrangement of atoms: CuY3SiSe7, CuCe3SnS7, CuSm3SiS7, CuSm3GeS7

---

GdCu9In2
Space group P4/mbm (No. 127), 24 atoms in the conventional cell
Cell: a = 8.390 Å, c = 4.949 Å
Gd ×2 at 0.5000 0.5000 0.0000; neighbours 16 Cu at 3.06–3.32 Å, 4 In at 3.32 Å
In ×4 at 0.6241 0.1241 0.0000; neighbours 12 Cu at 2.66–2.90 Å, 1 In at 2.95 Å, 2 Gd at 3.32 Å
Cu ×2 at 0.0000 0.5000 0.5000; neighbours 8 Cu at 2.44–2.53 Å, 4 In at 2.88 Å
Cu ×8 at 0.7049 0.5647 0.5000; neighbours 8 Cu at 2.53–2.73 Å, 2 In at 2.90 Å, 2 Gd at 3.06 Å
Cu ×8 at 0.1760 0.6760 0.2451; neighbours 7 Cu at 2.43–2.58 Å, 3 In at 2.66–2.83 Å, 2 Gd at 3.32 Å
Volume 174.2 Å³ per formula unit, formation energy -0.189 eV/atom
Same arrangement of atoms: ErNi9In2, SmCu9In2, CaCu9Cd2, YNi9In2

---

KCuGd2S4
Space group Cmcm (No. 63), 32 atoms in the conventional cell
Cell: a = 3.967 Å, b = 13.448 Å, c = 13.718 Å
K ×4 at 0.0000 0.1099 0.7500; neighbours 8 S at 3.10–3.73 Å
Gd ×8 at 0.5000 0.1341 0.4372; neighbours 6 S at 2.72–2.82 Å
Cu ×4 at 0.5000 0.3382 0.7500; neighbours 4 S at 2.34 Å
S ×8 at 0.5000 0.2357 0.8880; neighbours 1 Cu at 2.34 Å, 3 Gd at 2.73–2.76 Å, 2 K at 3.22 Å
S ×4 at 0.5000 0.5000 0.5000; neighbours 4 Gd at 2.82 Å, 2 K at 3.73 Å
S ×4 at 0.5000 0.0674 0.2500; neighbours 2 Cu at 2.35 Å, 2 Gd at 2.72 Å, 2 K at 3.10 Å
Volume 182.9 Å³ per formula unit, formation energy -1.909 eV/atom

---

Sr2MgCu2GdRuO8
Space group Pmmm (No. 47), 15 atoms in the conventional cell
Cell: a = 3.960 Å, b = 4.020 Å, c = 13.066 Å
Sr ×2 at 0.5000 0.5000 0.2497; neighbours 7 O at 2.39–3.27 Å
Gd ×1 at 0.5000 0.5000 0.0000; neighbours 8 O at 2.44–2.52 Å
Mg ×1 at 0.5000 0.0000 0.5000; neighbours 4 O at 1.98–2.01 Å
Cu ×2 at 0.0000 0.0000 0.1123; neighbours 4 O at 1.98–2.01 Å
Ru ×1 at 0.0000 0.5000 0.5000; neighbours 6 O at 1.93–2.01 Å
O ×1 at 0.0000 0.0000 0.5000; neighbours 2 Mg at 1.98 Å, 2 Ru at 2.01 Å
O ×1 at 0.5000 0.5000 0.5000; neighbours 2 Ru at 1.98 Å, 2 Mg at 2.01 Å, 2 Sr at 3.27 Å
O ×2 at 0.0000 0.5000 0.3525; neighbours 1 Ru at 1.93 Å, 2 Sr at 2.39 Å
O ×2 at 0.0000 0.5000 0.1091; neighbours 2 Cu at 2.01 Å, 2 Gd at 2.44 Å, 2 Sr at 2.70 Å
O ×2 at 0.5000 0.0000 0.1163; neighbours 2 Cu at 1.98 Å, 2 Gd at 2.52 Å, 2 Sr at 2.66 Å
Volume 208.0 Å³ per formula unit, formation energy -2.022 eV/atom

---

CuGdMo2O8
Space group Pbca (No. 61), 96 atoms in the conventional cell
Cell: a = 9.702 Å, b = 14.617 Å, c = 10.231 Å
Gd ×8 at 0.2761 0.6048 0.0331; neighbours 8 O at 2.32–2.45 Å
Cu ×8 at 0.8094 0.8087 0.3196; neighbours 3 O at 1.88–2.11 Å
Mo ×8 at 0.3252 0.1525 0.3957; neighbours 4 O at 1.74–1.80 Å
Mo ×8 at 0.4983 0.4436 0.2780; neighbours 4 O at 1.75–1.83 Å
O ×8 at 0.2596 0.7291 0.5080; neighbours 1 Mo at 1.80 Å, 1 Cu at 1.91 Å, 1 Gd at 2.45 Å
O ×8 at 0.1136 0.5035 0.6669; neighbours 1 Mo at 1.75 Å, 1 Gd at 2.35 Å
O ×8 at 0.5888 0.9732 0.8660; neighbours 1 Mo at 1.75 Å, 1 Gd at 2.38 Å
O ×8 at 0.4012 0.1267 0.8840; neighbours 1 Mo at 1.77 Å, 1 Gd at 2.32 Å
O ×8 at 0.4963 0.6626 0.0873; neighbours 1 Mo at 1.75 Å, 1 Gd at 2.36 Å
O ×8 at 0.1125 0.3728 0.3214; neighbours 1 Mo at 1.83 Å, 1 Cu at 1.88 Å, 1 Gd at 2.44 Å
O ×8 at 0.7266 0.6808 0.2658; neighbours 1 Mo at 1.77 Å, 1 Cu at 2.11 Å, 1 Gd at 2.39 Å
O ×8 at 0.7222 0.5392 0.0758; neighbours 1 Mo at 1.74 Å, 1 Gd at 2.38 Å
Volume 181.4 Å³ per formula unit, formation energy -2.262 eV/atom